# Isostructural Mg6HfJ, J = Ti, V, Cr, Mn and Co, Amm2 (No. 38) (calculated, from a machine-learned potential, ±1.2 kcal/mol per atom)

{"compound": "Mg6HfTi", "a (Å)": "4.962", "b (Å)": "6.214", "c (Å)": "11.152", "volume per formula unit (Å³)": "171.9", "formation energy (kcal/mol)": "27"}
{"compound": "Mg6HfV", "a (Å)": "4.924", "b (Å)": "6.177", "c (Å)": "11.058", "volume per formula unit (Å³)": "168.2", "formation energy (kcal/mol)": "36"}
{"compound": "Mg6HfCr", "a (Å)": "4.935", "b (Å)": "6.184", "c (Å)": "11.050", "volume per formula unit (Å³)": "168.6", "formation energy (kcal/mol)": "36"}
{"compound": "Mg6HfMn", "a (Å)": "4.944", "b (Å)": "6.206", "c (Å)": "11.055", "volume per formula unit (Å³)": "169.6", "formation energy (kcal/mol)": "23"}
{"compound": "Mg6HfCo", "a (Å)": "4.795", "b (Å)": "6.058", "c (Å)": "11.041", "volume per formula unit (Å³)": "160.4", "formation energy (kcal/mol)": "25"}


# Isostructural Mg6NbT, T = V, Cr, Cu and Zn, Amm2 (No. 38) (±0.05 eV per atom)

| compound | a (Å) | b (Å) | c (Å) | T–Mg distance (Å) | formation energy (eV per formula unit) |
| --- | --- | --- | --- | --- | --- |
| Mg6NbV | 4.941 | 5.943 | 10.972 | 2.96 | 2.35 |
| Mg6NbCr | 4.919 | 6.002 | 10.939 | 2.97 | 2.29 |
| Mg6NbCu | 4.784 | 5.992 | 10.905 | 2.91 | 1.65 |
| Mg6NbZn | 4.854 | 6.041 | 10.916 | 2.95 | 1.16 |


# Isostructural Mg6TiG, G = Cr, Mo and W, Amm2 (No. 38) (±0.05 eV/atom)

compound  a (Å)  b (Å)  c (Å)   formation energy (eV/atom)
Mg6TiCr   4.902  6.124  10.922  0.202
Mg6TiMo   4.804  5.982  11.037  0.206
Mg6TiW    4.811  5.966  10.990  0.280